## Crystal structures (calculated, ±0.05 eV/atom)

Gd2CBr
Space group P6_3/mmc (No. 194), 8 atoms in the conventional cell
Cell: a = 3.703 Å, c = 14.115 Å
Gd ×4 at 0.3333 0.6667 0.0915; neighbours 3 C at 2.50 Å, 3 Br at 3.09 Å
C ×2 at 0.0000 0.0000 0.0000; neighbours 6 Gd at 2.50 Å
Br ×2 at 0.3333 0.6667 0.7500; neighbours 6 Gd at 3.09 Å
Volume 83.8 Å³ per formula unit, formation energy −1.143 eV/atom

ZnH35Si3GeC13BrO
Space group P-1 (No. 2), 110 atoms in the conventional cell
Cell: a = 9.289 Å, b = 10.306 Å, c = 12.843 Å, α = 92.61 °, β = 107.06 °, γ = 96.88 °
Zn ×2 at 0.8953 0.8696 0.9199; neighbours 1 O at 2.07 Å, 1 Ge at 2.37 Å, 2 Br at 2.50–2.54 Å
Si ×2 at 0.1066 0.7328 0.7377; neighbours 3 C at 1.87 Å, 1 Ge at 2.36 Å
Si ×2 at 0.7203 0.5433 0.7348; neighbours 3 C at 1.88 Å, 1 Ge at 2.37 Å
Si ×2 at 0.7323 0.8765 0.6083; neighbours 3 C at 1.88 Å, 1 Ge at 2.36 Å
Ge ×2 at 0.8611 0.7538 0.7488; neighbours 3 Si at 2.36 Å, 1 Zn at 2.37 Å
H ×2 at 0.2409 0.9276 0.8649; neighbours 1 C at 1.09 Å
H ×2 at 0.3466 0.8885 0.7753; neighbours 1 C at 1.09 Å
H ×2 at 0.1860 0.9698 0.7283; neighbours 1 C at 1.09 Å
H ×2 at 0.7423 0.4605 0.5560; neighbours 1 C at 1.09 Å
H ×2 at 0.8816 0.4068 0.6642; neighbours 1 C at 1.09 Å
H ×2 at 0.6919 0.3291 0.6283; neighbours 1 C at 1.09 Å
H ×2 at 0.5840 0.9386 0.9534; neighbours 1 C at 1.09 Å
H ×2 at 0.5396 0.7716 0.8993; neighbours 1 C at 1.09 Å
H ×2 at 0.1860 0.6335 0.9155; neighbours 1 C at 1.09 Å
H ×2 at 0.1199 0.5119 0.8047; neighbours 1 C at 1.09 Å
H ×2 at 0.3047 0.5990 0.8348; neighbours 1 C at 1.09 Å
H ×2 at 0.5833 0.6009 0.0645; neighbours 1 C at 1.09 Å
H ×2 at 0.6249 0.6783 0.1977; neighbours 1 C at 1.09 Å
H ×2 at 0.8498 0.6752 0.0977; neighbours 1 C at 1.09 Å
H ×2 at 0.8437 0.8169 0.1798; neighbours 1 C at 1.09 Å
H ×2 at 0.6006 0.6900 0.4700; neighbours 1 C at 1.09 Å
H ×2 at 0.6186 0.8365 0.4056; neighbours 1 C at 1.09 Å
H ×2 at 0.7771 0.7516 0.4532; neighbours 1 C at 1.09 Å
H ×2 at 0.4792 0.5879 0.6026; neighbours 1 C at 1.09 Å
H ×2 at 0.4421 0.4624 0.6840; neighbours 1 C at 1.09 Å
H ×2 at 0.4813 0.6282 0.7378; neighbours 1 C at 1.09 Å
H ×2 at 0.8864 0.4776 0.9090; neighbours 1 C at 1.09 Å
H ×2 at 0.7238 0.5349 0.9287; neighbours 1 C at 1.09 Å
H ×2 at 0.7098 0.3751 0.8662; neighbours 1 C at 1.09 Å
H ×2 at 0.4813 0.8291 0.6421; neighbours 1 C at 1.09 Å
H ×2 at 0.5890 0.9735 0.7196; neighbours 1 C at 1.09 Å
H ×2 at 0.4926 0.9770 0.5793; neighbours 1 C at 1.09 Å
H ×2 at 0.5469 0.8825 0.1254; neighbours 1 C at 1.09 Å
H ×2 at 0.4064 0.7641 0.0355; neighbours 1 C at 1.09 Å
H ×2 at 0.0592 0.7473 0.5375; neighbours 1 C at 1.09 Å
H ×2 at 0.2175 0.6656 0.5930; neighbours 1 C at 1.09 Å
H ×2 at 0.0312 0.5828 0.5683; neighbours 1 C at 1.09 Å
H ×2 at 0.9575 0.0140 0.5835; neighbours 1 C at 1.09 Å
H ×2 at 0.7925 0.0912 0.5392; neighbours 1 C at 1.09 Å
H ×2 at 0.8877 0.0927 0.6805; neighbours 1 C at 1.09 Å
C ×2 at 0.2324 0.8950 0.7809; neighbours 3 H at 1.09 Å, 1 Si at 1.88 Å
C ×2 at 0.7630 0.4240 0.6368; neighbours 3 H at 1.09 Å, 1 Si at 1.88 Å
C ×2 at 0.5915 0.8376 0.9734; neighbours 2 H at 1.09 Å, 1 O at 1.45 Å, 1 C at 1.52 Å
C ×2 at 0.1878 0.6082 0.8325; neighbours 3 H at 1.09 Å, 1 Si at 1.88 Å
C ×2 at 0.6241 0.6941 0.1144; neighbours 2 H at 1.09 Å, 2 C at 1.52 Å
C ×2 at 0.7804 0.7494 0.1089; neighbours 2 H at 1.09 Å, 1 O at 1.45 Å, 1 C at 1.52 Å
C ×2 at 0.6767 0.7798 0.4712; neighbours 3 H at 1.09 Å, 1 Si at 1.88 Å
C ×2 at 0.5113 0.5564 0.6854; neighbours 3 H at 1.09 Å, 1 Si at 1.88 Å
C ×2 at 0.7640 0.4765 0.8725; neighbours 3 H at 1.09 Å, 1 Si at 1.88 Å
C ×2 at 0.5569 0.9178 0.6397; neighbours 3 H at 1.09 Å, 1 Si at 1.88 Å
C ×2 at 0.5277 0.7991 0.0652; neighbours 2 H at 1.09 Å, 2 C at 1.52 Å
C ×2 at 0.1032 0.6771 0.5959; neighbours 3 H at 1.09 Å, 1 Si at 1.87 Å
C ×2 at 0.8543 0.0333 0.6023; neighbours 3 H at 1.09 Å, 1 Si at 1.88 Å
Br ×2 at 0.8665 0.1120 0.9235; neighbours 2 Zn at 2.50–2.54 Å
O ×2 at 0.7511 0.8238 0.0134; neighbours 2 C at 1.45 Å, 1 Zn at 2.07 Å
Volume 581.4 Å³ per formula unit, formation energy −0.241 eV/atom

W2GeC10Br2O10
Space group P2_1/c (No. 14), 100 atoms in the conventional cell
Cell: a = 9.334 Å, b = 12.744 Å, c = 17.160 Å, β = 119.41 °
Ge ×4 at 0.2709 0.7696 0.7705; neighbours 2 Br at 2.31–2.33 Å, 2 W at 2.57 Å
W ×4 at 0.3622 0.6874 0.1547; neighbours 5 C at 2.01–2.08 Å, 1 Ge at 2.58 Å, 1 W at 3.37 Å
W ×4 at 0.9872 0.2952 0.3700; neighbours 5 C at 2.02–2.06 Å, 1 Ge at 2.57 Å, 1 W at 3.37 Å
C ×4 at 0.7789 0.8485 0.0620; neighbours 1 O at 1.14 Å, 1 W at 2.02 Å
C ×4 at 0.5606 0.8258 0.7798; neighbours 1 O at 1.14 Å, 1 W at 2.04 Å
C ×4 at 0.5327 0.8576 0.6219; neighbours 1 O at 1.14 Å, 1 W at 2.01 Å
C ×4 at 0.0628 0.2656 0.2787; neighbours 1 O at 1.14 Å, 1 W at 2.04 Å
C ×4 at 0.2027 0.8244 0.5179; neighbours 1 O at 1.14 Å, 1 W at 2.08 Å
C ×4 at 0.9673 0.1452 0.9760; neighbours 1 O at 1.14 Å, 1 W at 2.06 Å
C ×4 at 0.1013 0.5613 0.6876; neighbours 1 O at 1.14 Å, 1 W at 2.05 Å
C ×4 at 0.2946 0.9643 0.6624; neighbours 1 O at 1.14 Å, 1 W at 2.06 Å
C ×4 at 0.9328 0.6496 0.0731; neighbours 1 O at 1.14 Å, 1 W at 2.06 Å
C ×4 at 0.4117 0.8429 0.1468; neighbours 1 O at 1.14 Å, 1 W at 2.05 Å
Br ×4 at 0.4275 0.8506 0.3824; neighbours 1 Ge at 2.33 Å
Br ×4 at 0.7432 0.4066 0.6455; neighbours 1 Ge at 2.31 Å
O ×4 at 0.3238 0.3360 0.6521; neighbours 1 C at 1.14 Å
O ×4 at 0.1217 0.6632 0.9430; neighbours 1 C at 1.14 Å
O ×4 at 0.4354 0.9300 0.1422; neighbours 1 C at 1.14 Å
O ×4 at 0.1524 0.4819 0.7199; neighbours 1 C at 1.14 Å
O ×4 at 0.3549 0.1244 0.9742; neighbours 1 C at 1.14 Å
O ×4 at 0.7449 0.9520 0.3336; neighbours 1 C at 1.14 Å
O ×4 at 0.9618 0.1034 0.0333; neighbours 1 C at 1.14 Å
O ×4 at 0.6317 0.8802 0.6041; neighbours 1 C at 1.14 Å
O ×4 at 0.8872 0.9308 0.5410; neighbours 1 C at 1.14 Å
O ×4 at 0.8822 0.7456 0.7672; neighbours 1 C at 1.14 Å
Volume 444.5 Å³ per formula unit, formation energy −0.718 eV/atom